## Crystal structures (computed, ±1.2 kcal/mol per atom)

### TbAg2Tl
Space group Fm-3m (No. 225), 16 atoms in the conventional cell
Cell: a = 6.947 Å
Tb ×4 at 0.5000 0.0000 0.5000; neighbours 8 Ag at 3.01 Å, 6 Tl at 3.47 Å
Tl ×4 at 0.5000 0.5000 0.5000; neighbours 8 Ag at 3.01 Å, 6 Tb at 3.47 Å
Ag ×8 at 0.2500 0.2500 0.2500; neighbours 4 Tl at 3.01 Å, 4 Tb at 3.01 Å, 6 Ag at 3.47 Å
Volume 83.8 Å³ per formula unit, formation energy −26 kcal/mol

---

### LiCa2Hg
Space group Fm-3m (No. 225), 16 atoms in the conventional cell
Cell: a = 7.562 Å
Li ×4 at 0.5000 0.5000 0.0000; neighbours 8 Ca at 3.27 Å
Ca ×8 at 0.2500 0.2500 0.7500; neighbours 4 Hg at 3.27 Å, 4 Li at 3.27 Å, 6 Ca at 3.78 Å
Hg ×4 at 0.0000 0.0000 0.5000; neighbours 8 Ca at 3.27 Å
Volume 108.1 Å³ per formula unit, formation energy −29 kcal/mol

---

### Cu13Se8
Space group F-43m (No. 216), 84 atoms in the conventional cell
Cell: a = 11.333 Å
Cu ×24 at 0.5035 0.2500 0.7500; neighbours 4 Se at 2.43–2.49 Å
Cu ×24 at 0.2548 0.5000 0.5000; neighbours 4 Se at 2.42–2.47 Å
Cu ×4 at 0.7500 0.2500 0.2500; neighbours 4 Se at 2.50 Å
Se ×16 at 0.8775 0.8775 0.8775; neighbours 7 Cu at 2.47–2.50 Å
Se ×16 at 0.6251 0.3749 0.6251; neighbours 6 Cu at 2.42 Å
Volume 363.9 Å³ per formula unit, formation energy −87 kcal/mol

---

### Cu2FeAs3O11
Space group Pna2_1 (No. 33), 68 atoms in the conventional cell
Cell: a = 9.444 Å, b = 8.394 Å, c = 11.432 Å
Fe ×4 at 0.9803 0.5095 0.9989; neighbours 6 O at 1.91–2.17 Å
Cu ×4 at 0.2954 0.3807 0.8802; neighbours 5 O at 1.92–2.45 Å
Cu ×4 at 0.8452 0.1147 0.5834; neighbours 5 O at 1.89–2.39 Å
As ×4 at 0.2379 0.7416 0.8820; neighbours 4 O at 1.65–1.73 Å
As ×4 at 0.7518 0.7579 0.6062; neighbours 4 O at 1.64–1.76 Å
As ×4 at 0.0442 0.3064 0.7631; neighbours 4 O at 1.67–1.69 Å
O ×4 at 0.0079 0.4766 0.8348; neighbours 1 As at 1.68 Å, 1 Fe at 1.91 Å
O ×4 at 0.5993 0.1278 0.6324; neighbours 1 As at 1.68 Å, 1 Fe at 1.97 Å, 1 Cu at 2.39 Å
O ×4 at 0.1851 0.4075 0.0396; neighbours 1 As at 1.69 Å, 1 Cu at 2.11 Å, 1 Fe at 2.17 Å
O ×4 at 0.7186 0.0835 0.4440; neighbours 1 As at 1.68 Å, 1 Cu at 2.01 Å, 1 Fe at 2.08 Å
O ×4 at 0.3935 0.1993 0.0279; neighbours 1 As at 1.68 Å, 1 Fe at 1.96 Å, 1 Cu at 2.45 Å
O ×4 at 0.8998 0.2926 0.4757; neighbours 1 As at 1.71 Å, 1 Cu at 2.00 Å, 1 Fe at 2.03 Å
O ×4 at 0.3576 0.5989 0.8826; neighbours 1 As at 1.65 Å, 1 Cu at 1.92 Å
O ×4 at 0.8686 0.8993 0.6281; neighbours 1 As at 1.64 Å, 1 Cu at 1.89 Å
O ×4 at 0.4072 0.3197 0.7399; neighbours 1 As at 1.69 Å, 2 Cu at 1.96–1.99 Å
O ×4 at 0.1821 0.7947 0.7432; neighbours 2 As at 1.73–1.76 Å
O ×4 at 0.1691 0.2108 0.8382; neighbours 1 As at 1.67 Å, 1 Cu at 1.92 Å
Volume 226.5 Å³ per formula unit, formation energy −501 kcal/mol

---

## Crystal structure (±3 kJ/mol per atom)

Ba3Dy2MoO9
Space group Immm (No. 71), 60 atoms in the conventional cell
Cell: a = 6.009 Å, b = 8.509 Å, c = 18.017 Å
Ba ×4 at 0.0000 0.7394 0.0000
Ba ×8 at 0.0000 0.7578 0.6633
Dy ×2 at 0.5000 0.0000 0.0000
Dy ×4 at 0.5000 0.0000 0.6723
Dy ×2 at 0.5000 0.5000 0.0000
Mo ×4 at 0.5000 0.5000 0.6650
O ×4 at 0.5000 0.7539 0.0000
O ×8 at 0.5000 0.7271 0.6703
O ×8 at 0.7498 0.0000 0.5896
O ×8 at 0.2692 0.5000 0.7390
O ×8 at 0.7756 0.0000 0.9108
Volume 230.3 Å³ per formula unit, formation energy -4627 kJ/mol